# Crystal structures (calculated, ±1.2 kcal/mol per atom)

### SrMg14Y
Space group P-6m2 (No. 187), 16 atoms in the conventional cell
Cell: a = 6.682 Å, c = 10.405 Å
Sr ×1 at 0.6667 0.3333 0.5000; neighbours 12 Mg at 3.33 Å
Y ×1 at 0.6667 0.3333 0.0000; neighbours 12 Mg at 3.22–3.34 Å
Mg ×3 at 0.6718 0.8359 0.0000; neighbours 10 Mg at 3.15–3.39 Å, 2 Y at 3.34 Å
Mg ×3 at 0.6797 0.8398 0.5000; neighbours 10 Mg at 3.21–3.47 Å, 2 Sr at 3.34 Å
Mg ×6 at 0.8388 0.1612 0.2431; neighbours 10 Mg at 3.15–3.45 Å, 1 Y at 3.22 Å, 1 Sr at 3.33 Å
Mg ×2 at 0.3333 0.6667 0.2521; neighbours 12 Mg at 3.27–3.34 Å
Volume 402.3 Å³ per formula unit, formation energy 9 kcal/mol
Same arrangement of atoms: Mg14CuAl, Mg14CrGa, Mg14YFe, Mg14VNi

### Ni3As2O8
Space group Cmce (No. 64), 52 atoms in the conventional cell
Cell: a = 5.899 Å, b = 11.204 Å, c = 8.126 Å
Ni ×4 at 0.5000 0.5000 0.5000; neighbours 6 O at 2.05–2.06 Å
Ni ×8 at 0.2500 0.3667 0.2500; neighbours 6 O at 2.00–2.11 Å
As ×8 at 0.5000 0.3758 0.8841; neighbours 4 O at 1.68–1.74 Å
O ×8 at 0.5000 0.2532 0.7655; neighbours 1 As at 1.68 Å, 2 Ni at 2.00 Å
O ×8 at 0.0000 0.4980 0.7483; neighbours 1 As at 1.74 Å, 3 Ni at 2.05–2.11 Å
O ×16 at 0.2364 0.1207 0.0004; neighbours 1 As at 1.68 Å, 2 Ni at 2.04–2.06 Å
Volume 134.3 Å³ per formula unit, formation energy -437 kcal/mol

### MgMnO2
Space group Pnma (No. 62), 16 atoms in the conventional cell
Cell: a = 10.233 Å, b = 3.009 Å, c = 5.253 Å
Mg ×4 at 0.6221 0.2500 0.4200; neighbours 6 O at 2.09–2.22 Å
Mn ×4 at 0.3788 0.2500 0.0825; neighbours 6 O at 2.17–2.21 Å
O ×4 at 0.2535 0.2500 0.4155; neighbours 3 Mg at 2.15–2.22 Å, 3 Mn at 2.17–2.21 Å
O ×4 at 0.9947 0.2500 0.7641; neighbours 3 Mg at 2.09–2.11 Å, 3 Mn at 2.17–2.20 Å
Volume 40.4 Å³ per formula unit, formation energy -230 kcal/mol